## Crystal structure (computed, machine-learned potential, ±3 kJ/mol per atom)

### Na6Zr4Sn4Si7S5O48
Space group P1 (No. 1), 222 atoms in the conventional cell
Cell: a = 8.774 Å, b = 15.171 Å, c = 22.792 Å, α = 90.17 °, β = 90.11 °, γ = 90.06 °
Na: neighbours 5 to 8 O at 2.23–3.04 Å
Zr: neighbours 6 O at 1.92–2.34 Å
Si: neighbours 4 O at 1.59–1.65 Å
Sn: neighbours 6 O at 1.91–2.40 Å
S: neighbours 4 O at 1.44–1.50 Å
O: neighbours 0 to 1 Si at 1.59–1.65 Å, 0 to 1 Zr at 1.92–2.34 Å, 0 to 2 Na at 2.23–3.04 Å, 0 to 1 Sn at 1.91–2.40 Å, 0 to 1 S at 1.44–1.50 Å
Volume 1011.3 Å³ per formula unit, formation energy -17789 kJ/mol

## Crystal structures (±0.7 kcal/mol per atom)

### Cs3TmCl6
Space group Fm-3m (No. 225), 40 atoms in the conventional cell
Cell: a = 11.533 Å
Cs ×8 at 0.2500 0.7500 0.2500
Cs ×4 at 0.0000 0.0000 0.5000
Tm ×4 at 0.5000 0.0000 0.5000
Cl ×24 at 0.7238 0.0000 0.5000
Volume 383.5 Å³ per formula unit, formation energy -564 kcal/mol

---

### Ba2Co3Ho2FeO12
Space group Pm (No. 6), 20 atoms in the conventional cell
Cell: a = 3.869 Å, b = 3.822 Å, c = 15.010 Å, β = 90.02 °
Ba ×1 at 0.4977 0.5000 0.2462
Ba ×1 at 0.5001 0.5000 0.7518
Ho ×1 at 0.4507 0.5000 0.9991
Ho ×1 at 0.5497 0.5000 0.5054
Fe ×1 at 0.0023 0.0000 0.3780
Co ×1 at 0.9951 0.0000 0.8769
Co ×1 at 0.9921 0.0000 0.1213
Co ×1 at 0.0034 0.0000 0.6261
O ×1 at 0.4939 0.0000 0.3895
O ×1 at 0.5082 0.0000 0.8904
O ×1 at 0.9921 0.5000 0.3885
O ×1 at 0.9996 0.5000 0.8899
O ×1 at 0.5063 0.0000 0.1069
O ×1 at 0.4949 0.0000 0.6101
O ×1 at 0.9972 0.5000 0.1070
O ×1 at 0.0043 0.5000 0.6101
O ×1 at 0.9970 0.0000 0.2486
O ×1 at 0.0005 0.0000 0.7517
O ×1 at 0.0510 0.0000 0.9984
O ×1 at 0.9638 0.0000 0.5040
Volume 221.9 Å³ per formula unit, formation energy -1034 kcal/mol